## Crystal structures (calculated, machine-learned potential, ±1.2 kcal/mol per atom)

### Co2Zn
Space group P-3m1 (No. 164), 3 atoms in the conventional cell
Cell: a = 2.555 Å, c = 6.190 Å
Zn ×1 at 0.0000 0.0000 0.0000; neighbours 6 Zn at 2.56 Å, 6 Co at 2.60 Å
Co ×2 at 0.3333 0.6667 0.6544; neighbours 9 Co at 2.41–2.56 Å, 3 Zn at 2.60 Å
Volume 35.0 Å³ per formula unit, formation energy 1 kcal/mol
Same arrangement of atoms: MnPt2

### Cu3YTi4O12
Space group Im-3 (No. 204), 40 atoms in the conventional cell
Cell: a = 7.378 Å
Y ×2 at 0.5000 0.5000 0.5000; neighbours 12 O at 2.55 Å
Ti ×8 at 0.2500 0.7500 0.7500; neighbours 6 O at 1.95 Å
Cu ×6 at 0.0000 0.5000 0.0000; neighbours 4 O at 1.99 Å
O ×24 at 0.5000 0.6770 0.7963; neighbours 2 Ti at 1.95 Å, 1 Cu at 1.99 Å, 1 Y at 2.55 Å
Volume 200.8 Å³ per formula unit, formation energy -1234 kcal/mol
Same arrangement of atoms: Cu3LaMn4O12, SrCu3Ru4O12, CaCu3Pt4O12, CaPd3Ti4O12

### AlPNCl5
Space group P-1 (No. 2), 16 atoms in the conventional cell
Cell: a = 7.045 Å, b = 8.241 Å, c = 8.466 Å, α = 64.40 °, β = 77.29 °, γ = 69.09 °
Al ×2 at 0.9152 0.5657 0.6305; neighbours 2 N at 1.88 Å, 2 Cl at 2.11 Å
P ×2 at 0.2953 0.2082 0.7262; neighbours 1 N at 1.54 Å, 3 Cl at 1.97 Å
N ×2 at 0.1349 0.3665 0.6018; neighbours 1 P at 1.54 Å, 2 Al at 1.88 Å
Cl ×2 at 0.5786 0.1838 0.6215; neighbours 1 P at 1.97 Å
Cl ×2 at 0.7187 0.7553 0.0559; neighbours 1 P at 1.97 Å
Cl ×2 at 0.9943 0.2339 0.3363; neighbours 1 Al at 2.11 Å
Cl ×2 at 0.7301 0.0474 0.1957; neighbours 1 P at 1.98 Å
Cl ×2 at 0.3198 0.5155 0.1813; neighbours 1 Al at 2.11 Å
Volume 206.4 Å³ per formula unit, formation energy -225 kcal/mol

* * *

## Crystal structure (±0.7 kcal/mol per atom)

### Au3Br
Space group I4/mmm (No. 139), 8 atoms in the conventional cell
Cell: a = 4.191 Å, c = 8.442 Å
Au ×4 at 0.0000 0.5000 0.2500; neighbours 4 Br at 2.97 Å
Au ×2 at 0.5000 0.5000 0.0000; neighbours 4 Br at 2.96 Å
Br ×2 at 0.5000 0.5000 0.5000; neighbours 12 Au at 2.96 Å
Volume 74.1 Å³ per formula unit, formation energy 44 kcal/mol
Same arrangement of atoms: HfH3